Crystal structure (computed, from a machine-learned potential, ±0.7 kcal/mol per atom)

V4O5F7
Space group P1 (No. 1), 16 atoms in the conventional cell
Cell: a = 5.018 Å, b = 5.232 Å, c = 7.507 Å, α = 87.13 °, β = 89.84 °, γ = 89.37 °
V ×1 at 0.4799 0.5000 0.5438
V ×1 at 0.5217 0.4997 0.0415
V ×1 at 0.9807 0.9990 0.4583
V ×1 at 0.0050 0.0263 0.9557
O ×1 at 0.9064 0.9942 0.2520
O ×1 at 0.8074 0.2841 0.9507
O ×1 at 0.5937 0.4955 0.2488
O ×1 at 0.4036 0.5020 0.7504
O ×1 at 0.0939 0.0042 0.7512
F ×1 at 0.8095 0.6892 0.5493
F ×1 at 0.7093 0.7983 0.9509
F ×1 at 0.6846 0.1869 0.5509
F ×1 at 0.3123 0.8109 0.4525
F ×1 at 0.3063 0.1908 0.0480
F ×1 at 0.1993 0.7077 0.0444
F ×1 at 0.1862 0.3112 0.4516
Volume 196.8 Å³ per formula unit, formation energy -1021 kcal/mol


Crystal structures (±3 kJ/mol per atom)

V3O5F3
Space group Cc (No. 9), 44 atoms in the conventional cell
Cell: a = 8.949 Å, b = 11.325 Å, c = 4.880 Å, β = 91.35 °
V ×4 at 0.2491 0.0945 0.7201
V ×4 at 0.5027 0.1609 0.2393
V ×4 at 0.7654 0.0890 0.7895
O ×4 at 0.3775 0.3064 0.3802
O ×4 at 0.3712 0.1694 0.9198
O ×4 at 0.6252 0.3043 0.1281
O ×4 at 0.3630 0.0714 0.4107
O ×4 at 0.6306 0.0687 0.0970
F ×4 at 0.1409 0.0397 0.0311
F ×4 at 0.6149 0.1745 0.5881
F ×4 at 0.8572 0.0482 0.4486
Volume 123.6 Å³ per formula unit, formation energy -2745 kJ/mol

---

V2OF5
Space group P1 (No. 1), 8 atoms in the conventional cell
Cell: a = 5.059 Å, b = 5.110 Å, c = 5.283 Å, α = 90.38 °, β = 118.20 °, γ = 119.61 °
V ×1 at 0.6941 0.3330 0.0047
V ×1 at 0.6834 0.8412 0.5235
O ×1 at 0.7657 0.1919 0.7857
F ×1 at 0.5857 0.4877 0.2687
F ×1 at 0.1806 0.9884 0.7867
F ×1 at 0.7980 0.1010 0.2856
F ×1 at 0.1848 0.7011 0.2751
F ×1 at 0.5736 0.5939 0.7748
Volume 99.4 Å³ per formula unit, formation energy -2325 kJ/mol

---

VOF
Space group P2_1/c (No. 14), 24 atoms in the conventional cell
Cell: a = 5.541 Å, b = 4.555 Å, c = 10.259 Å, β = 96.29 °
V ×4 at 0.3795 0.4795 0.6395
V ×4 at 0.1274 0.0173 0.3887
O ×4 at 0.3973 0.1971 0.3064
O ×4 at 0.1407 0.2100 0.5535
F ×4 at 0.6445 0.1995 0.0423
F ×4 at 0.8949 0.2019 0.7897
Volume 32.2 Å³ per formula unit, formation energy -808 kJ/mol

---

V3O5F
Space group P1 (No. 1), 18 atoms in the conventional cell
Cell: a = 4.513 Å, b = 5.421 Å, c = 7.475 Å, α = 93.25 °, β = 90.02 °, γ = 90.08 °
V ×1 at 0.4556 0.8464 0.3364
V ×1 at 0.5042 0.4951 0.0048
V ×1 at 0.4871 0.1703 0.6464
V ×1 at 0.0033 0.3288 0.3275
V ×1 at 0.9889 0.6672 0.6915
V ×1 at 0.0235 0.0262 0.9810
O ×1 at 0.2030 0.3642 0.5745
O ×1 at 0.1927 0.7042 0.9030
O ×1 at 0.2056 0.0245 0.2273
O ×1 at 0.3042 0.1968 0.8971
O ×1 at 0.3188 0.5336 0.2389
O ×1 at 0.2920 0.8587 0.5639
O ×1 at 0.6996 0.1203 0.4361
O ×1 at 0.7045 0.4628 0.7563
O ×1 at 0.7928 0.9651 0.7737
O ×1 at 0.8115 0.2939 0.0976
F ×1 at 0.7126 0.8034 0.1102
F ×1 at 0.8003 0.6386 0.4337
Volume 91.3 Å³ per formula unit, formation energy -2265 kJ/mol

---

VOF3
Space group Pm (No. 6), 20 atoms in the conventional cell
Cell: a = 5.760 Å, b = 7.836 Å, c = 5.801 Å, β = 97.61 °
V ×1 at 0.9168 0.0000 0.0352
V ×1 at 0.4071 0.0000 0.5218
V ×1 at 0.5641 0.5000 0.9419
V ×1 at 0.0617 0.5000 0.4423
O ×1 at 0.7370 0.0000 0.2153
O ×1 at 0.2429 0.5000 0.2641
O ×1 at 0.7475 0.5000 0.7659
O ×1 at 0.2034 0.0000 0.3071
F ×1 at 0.7304 0.0000 0.7633
F ×2 at 0.5045 0.2884 0.0007
F ×2 at 0.5154 0.2036 0.4925
F ×2 at 0.0065 0.2885 0.5067
F ×2 at 0.0107 0.2103 0.0145
F ×1 at 0.7766 0.5000 0.2301
F ×1 at 0.2822 0.5000 0.7252
F ×1 at 0.2557 0.0000 0.7592
Volume 64.9 Å³ per formula unit, formation energy -1267 kJ/mol

---

V6O11F
Space group P1 (No. 1), 18 atoms in the conventional cell
Cell: a = 4.518 Å, b = 5.380 Å, c = 7.408 Å, α = 85.34 °, β = 88.25 °, γ = 87.73 °
V ×1 at 0.5383 0.8578 0.6806
V ×1 at 0.4611 0.4752 0.9864
V ×1 at 0.5314 0.1892 0.3457
V ×1 at 0.9987 0.3321 0.6661
V ×1 at 0.9969 0.6927 0.3038
V ×1 at 0.9962 0.9741 0.0278
O ×1 at 0.7998 0.3683 0.4259
O ×1 at 0.7855 0.6919 0.0968
O ×1 at 0.7987 0.0290 0.7709
O ×1 at 0.7022 0.1974 0.0944
O ×1 at 0.6851 0.5326 0.7659
O ×1 at 0.7100 0.8607 0.4357
O ×1 at 0.3048 0.1272 0.5636
O ×1 at 0.2940 0.4675 0.2383
O ×1 at 0.2880 0.8011 0.8966
O ×1 at 0.2127 0.9713 0.2340
O ×1 at 0.1963 0.2940 0.9062
F ×1 at 0.2003 0.6378 0.5613
Volume 179.3 Å³ per formula unit, formation energy -4434 kJ/mol

---

V6O5F19
Space group P1 (No. 1), 30 atoms in the conventional cell
Cell: a = 5.702 Å, b = 5.727 Å, c = 12.147 Å, α = 76.53 °, β = 88.63 °, γ = 83.45 °
V ×1 at 0.0654 0.0606 0.9997
V ×1 at 0.4205 0.8071 0.3332
V ×1 at 0.9483 0.6085 0.6670
V ×1 at 0.5649 0.5599 0.9998
V ×1 at 0.9136 0.3218 0.3331
V ×1 at 0.4625 0.1233 0.6673
O ×1 at 0.7659 0.4231 0.6660
O ×1 at 0.7495 0.7415 0.0006
O ×1 at 0.2500 0.2427 0.9996
O ×1 at 0.7073 0.5342 0.3338
O ×1 at 0.2341 0.6258 0.3329
F ×1 at 0.7799 0.2758 0.9966
F ×1 at 0.2302 0.3957 0.6641
F ×1 at 0.0042 0.9378 0.1406
F ×1 at 0.5133 0.7582 0.4729
F ×1 at 0.0082 0.5901 0.8086
F ×1 at 0.5144 0.8942 0.1935
F ×1 at 0.0022 0.7429 0.5266
F ×1 at 0.5030 0.5769 0.8588
F ×1 at 0.7607 0.0778 0.3338
F ×1 at 0.7293 0.8840 0.6706
F ×1 at 0.2392 0.0833 0.3320
F ×1 at 0.2537 0.9216 0.6669
F ×1 at 0.5115 0.4243 0.1404
F ×1 at 0.0227 0.2814 0.4685
F ×1 at 0.5156 0.1115 0.8072
F ×1 at 0.0160 0.4161 0.1964
F ×1 at 0.5227 0.2406 0.5275
F ×1 at 0.0111 0.0663 0.8590
F ×1 at 0.2800 0.7729 0.0030
Volume 383.3 Å³ per formula unit, formation energy -7707 kJ/mol

---

VOF
Space group Pnma (No. 62), 12 atoms in the conventional cell
Cell: a = 7.071 Å, b = 3.215 Å, c = 5.134 Å
V ×4 at 0.6556 0.2500 0.1351
O ×4 at 0.6254 0.7500 0.8963
F ×4 at 0.6142 0.7500 0.3842
Volume 29.2 Å³ per formula unit, formation energy -810 kJ/mol